Relaxed crystal structure (computed, from a machine-learned potential, ±0.05 eV per atom)

V3Cd
Space group Pm-3m (No. 221), 4 atoms in the conventional cell
Cell: a = 3.936 Å
V ×3; neighbours 8 V at 2.78 Å, 4 Cd at 2.78 Å
Cd ×1; neighbours 12 V at 2.78 Å
Volume 61.0 Å³ per formula unit, formation energy 1.05 eV per formula unit
Same arrangement of atoms: Mg3Hf, PmGd3, Al3Tl, SrPr3

---

### Y11Cd45
Space group F-43m (No. 216), 448 atoms in the conventional cell
Cell: a = 21.378 Å
Y ×4 at 0.7500 0.7500 0.2500
Y ×48 at 0.7641 0.4239 0.5761
Y ×4 at 0.0000 0.5000 0.5000
Y ×16 at 0.6568 0.6568 0.8432
Y ×16 at 0.9108 0.4108 0.0892
Cd ×16 at 0.8333 0.3333 0.6667
Cd ×16 at 0.6627 0.6627 0.3373
Cd ×24 at 0.7500 0.4071 0.7500
Cd ×48 at 0.1404 0.5460 0.4540
Cd ×16 at 0.9139 0.4139 0.5861
Cd ×48 at 0.5131 0.6865 0.8135
Cd ×4 at 0.7500 0.7500 0.7500
Cd ×48 at 0.8905 0.2954 0.2046
Cd ×48 at 0.7625 0.4229 0.0771
Cd ×4 at 0.5000 0.5000 0.5000
Cd ×16 at 0.5797 0.5797 0.4203
Cd ×24 at 0.5000 0.6605 0.5000
Cd ×48 at 0.0147 0.6657 0.8343
Volume 1221.2 Å³ per formula unit, formation energy -15.36 eV per formula unit